Crystal structures (calculated, machine-learned potential, ±0.05 eV/atom)

### CH7FN3O3P
Space group P2_1/c (No. 14), 64 atoms in the conventional cell
Cell: a = 6.637 Å, b = 10.043 Å, c = 9.346 Å, β = 105.73 °
P ×4 at 0.1598 0.6084 0.8768; neighbours 3 O at 1.48–1.57 Å, 1 F at 1.57 Å
H ×4 at 0.2504 0.2886 0.3487; neighbours 1 N at 1.01 Å
H ×4 at 0.4570 0.0623 0.2620; neighbours 1 N at 1.01 Å
H ×4 at 0.7497 0.4374 0.4194; neighbours 1 N at 1.01 Å
H ×4 at 0.1840 0.5031 0.0877; neighbours 1 O at 1.01 Å
H ×4 at 0.1615 0.4990 0.3976; neighbours 1 N at 1.01 Å
H ×4 at 0.6193 0.6843 0.0069; neighbours 1 N at 1.01 Å
H ×4 at 0.5386 0.2795 0.7218; neighbours 1 N at 1.02 Å
C ×4 at 0.6623 0.6250 0.4483; neighbours 3 N at 1.32 Å
N ×4 at 0.5630 0.6428 0.3052; neighbours 2 H at 1.01 Å, 1 C at 1.33 Å
N ×4 at 0.2463 0.0103 0.0050; neighbours 2 H at 1.01 Å, 1 C at 1.32 Å
N ×4 at 0.6682 0.7239 0.5443; neighbours 2 H at 1.01 Å, 1 C at 1.33 Å
O ×4 at 0.3079 0.6253 0.7845; neighbours 1 P at 1.48 Å
O ×4 at 0.7258 0.0329 0.4771; neighbours 1 H at 1.01 Å, 1 P at 1.57 Å
O ×4 at 0.0533 0.0525 0.6928; neighbours 1 P at 1.50 Å
F ×4 at 0.1207 0.7494 0.9359; neighbours 1 P at 1.57 Å
Volume 149.9 Å³ per formula unit, formation energy -1.032 eV/atom

### V2H10C2PN2O8F
Space group P2_12_12_1 (No. 19), 104 atoms in the conventional cell
Cell: a = 8.223 Å, b = 9.175 Å, c = 12.420 Å
V ×4 at 0.7520 0.5673 0.1044; neighbours 5 O at 1.61–2.10 Å, 1 F at 2.40 Å
V ×4 at 0.0203 0.2914 0.0033; neighbours 4 O at 1.62–1.99 Å, 1 F at 1.92 Å
P ×4 at 0.7590 0.5672 0.3627; neighbours 4 O at 1.53–1.55 Å
H ×4 at 0.8909 0.1657 0.6846; neighbours 1 N at 1.04 Å
H ×4 at 0.9567 0.9922 0.6898; neighbours 1 N at 1.03 Å
H ×4 at 0.9334 0.0889 0.8022; neighbours 1 N at 1.03 Å
H ×4 at 0.7270 0.7382 0.9104; neighbours 1 N at 1.03 Å
H ×4 at 0.6928 0.9167 0.9326; neighbours 1 N at 1.02 Å
H ×4 at 0.8773 0.8565 0.8957; neighbours 1 N at 1.04 Å
H ×4 at 0.7890 0.7891 0.7234; neighbours 1 C at 1.09 Å
H ×4 at 0.5850 0.8172 0.7603; neighbours 1 C at 1.08 Å
H ×4 at 0.6442 0.0873 0.7839; neighbours 1 C at 1.09 Å
H ×4 at 0.6634 0.0198 0.6516; neighbours 1 C at 1.09 Å
C ×4 at 0.7077 0.8582 0.7700; neighbours 2 H at 1.08 Å, 1 N at 1.49 Å, 1 C at 1.51 Å
C ×4 at 0.7138 0.0144 0.7323; neighbours 2 H at 1.09 Å, 1 N at 1.49 Å, 1 C at 1.51 Å
N ×4 at 0.8841 0.0684 0.7273; neighbours 3 H at 1.03 Å, 1 C at 1.49 Å
N ×4 at 0.7533 0.8431 0.8852; neighbours 3 H at 1.02 Å, 1 C at 1.49 Å
O ×4 at 0.7346 0.5558 0.9458; neighbours 1 P at 1.53 Å, 1 V at 1.98 Å
O ×4 at 0.5989 0.3274 0.8791; neighbours 1 P at 1.53 Å, 1 V at 1.93 Å
O ×4 at 0.7313 0.5046 0.7520; neighbours 1 P at 1.53 Å, 1 V at 1.95 Å
O ×4 at 0.9042 0.3499 0.8699; neighbours 1 P at 1.55 Å, 1 V at 1.99 Å
O ×4 at 0.4121 0.1695 0.3779; neighbours 1 V at 1.66 Å
O ×4 at 0.1019 0.1836 0.3955; neighbours 1 V at 1.61 Å
O ×4 at 0.3793 0.1279 0.9226; neighbours 2 V at 1.65–2.10 Å
O ×4 at 0.6702 0.0959 0.0091; neighbours 1 V at 1.62 Å
F ×4 at 0.0480 0.1180 0.9181; neighbours 2 V at 1.92–2.40 Å
Volume 234.2 Å³ per formula unit, formation energy -1.319 eV/atom

* * *

Crystal structure (±5 kJ/mol per atom)

### C5H10F6N2O4S2
Space group P2_1/c (No. 14), 116 atoms in the conventional cell
Cell: a = 7.448 Å, b = 14.138 Å, c = 12.325 Å, β = 106.33 °
H ×4 at 0.3987 0.8188 0.0850; neighbours 1 N at 1.03 Å
H ×4 at 0.1218 0.7821 0.1315; neighbours 1 C at 1.09 Å
H ×4 at 0.1858 0.6900 0.0513; neighbours 1 C at 1.09 Å
H ×4 at 0.0040 0.7708 0.9844; neighbours 1 C at 1.09 Å
H ×4 at 0.3580 0.7260 0.9192; neighbours 1 C at 1.09 Å
H ×4 at 0.4246 0.8447 0.9023; neighbours 1 C at 1.09 Å
H ×4 at 0.1860 0.8086 0.8462; neighbours 1 C at 1.09 Å
H ×4 at 0.0866 0.9346 0.9533; neighbours 1 C at 1.09 Å
H ×4 at 0.1956 0.9440 0.1017; neighbours 1 C at 1.09 Å
H ×4 at 0.3248 0.9708 0.0037; neighbours 1 C at 1.08 Å
C ×4 at 0.7556 0.6367 0.1344; neighbours 3 F at 1.32 Å, 1 S at 1.84 Å
C ×4 at 0.7255 0.9522 0.3210; neighbours 3 F at 1.33 Å, 1 S at 1.84 Å
C ×4 at 0.3140 0.7995 0.9144; neighbours 3 H at 1.09 Å, 1 N at 1.48 Å
C ×4 at 0.1360 0.7623 0.0492; neighbours 3 H at 1.09 Å, 1 N at 1.48 Å
C ×4 at 0.2166 0.9265 0.0203; neighbours 3 H at 1.08 Å, 1 N at 1.49 Å
S ×4 at 0.7050 0.6996 0.2528; neighbours 2 O at 1.43 Å, 1 N at 1.58 Å, 1 C at 1.84 Å
S ×4 at 0.8049 0.8845 0.2160; neighbours 2 O at 1.43 Å, 1 N at 1.58 Å, 1 C at 1.84 Å
N ×4 at 0.2756 0.8260 0.0222; neighbours 1 H at 1.03 Å, 3 C at 1.48 Å
N ×4 at 0.8488 0.7840 0.2729; neighbours 2 S at 1.58 Å
O ×4 at 0.5113 0.7253 0.2110; neighbours 1 S at 1.44 Å
O ×4 at 0.7594 0.6360 0.3462; neighbours 1 S at 1.43 Å
O ×4 at 0.6483 0.8887 0.1166; neighbours 1 S at 1.44 Å
O ×4 at 0.9762 0.9280 0.2132; neighbours 1 S at 1.43 Å
F ×4 at 0.7151 0.6924 0.0435; neighbours 1 C at 1.33 Å
F ×4 at 0.9349 0.6135 0.1597; neighbours 1 C at 1.32 Å
F ×4 at 0.6526 0.5591 0.1104; neighbours 1 C at 1.32 Å
F ×4 at 0.5706 0.9140 0.3349; neighbours 1 C at 1.33 Å
F ×4 at 0.6886 0.0404 0.2846; neighbours 1 C at 1.33 Å
F ×4 at 0.8553 0.9538 0.4198; neighbours 1 C at 1.33 Å
Volume 311.4 Å³ per formula unit, formation energy -2239 kJ/mol